# Relaxed crystal structures (calculated, ±1.2 kcal/mol per atom)

### Na3AlHfSi2SO12
Space group Cc (No. 9), 80 atoms in the conventional cell
Cell: a = 15.328 Å, b = 8.813 Å, c = 8.811 Å, β = 124.29 °
Na ×4 at 0.8067 0.0579 0.7227; neighbours 7 O at 2.27–2.75 Å
Na ×4 at 0.1693 0.0766 0.7277; neighbours 8 O at 2.28–2.81 Å
Na ×4 at 0.2321 0.2587 0.4826; neighbours 6 O at 2.25–2.75 Å
Hf ×4 at 0.8991 0.7570 0.9391; neighbours 6 O at 1.94–2.19 Å
Al ×4 at 0.1039 0.2574 0.0597; neighbours 6 O at 1.83–2.32 Å
Si ×4 at 0.1468 0.4068 0.7647; neighbours 4 O at 1.61–1.66 Å
Si ×4 at 0.0097 0.9571 0.7548; neighbours 4 O at 1.61–1.63 Å
S ×4 at 0.8566 0.3928 0.7553; neighbours 4 O at 1.45–1.48 Å
O ×4 at 0.1603 0.3612 0.9539; neighbours 1 Si at 1.61 Å, 1 Al at 1.83 Å, 1 Na at 2.27 Å
O ×4 at 0.0815 0.0717 0.9265; neighbours 1 Si at 1.63 Å, 1 Al at 1.93 Å, 2 Na at 2.56–2.75 Å
O ×4 at 0.9617 0.3434 0.9014; neighbours 1 S at 1.45 Å, 1 Al at 1.96 Å
O ×4 at 0.8365 0.6341 0.0738; neighbours 1 S at 1.47 Å, 1 Hf at 2.19 Å, 1 Na at 2.71 Å
O ×4 at 0.9227 0.9444 0.0748; neighbours 1 Si at 1.63 Å, 1 Hf at 1.95 Å, 2 Na at 2.73–2.75 Å
O ×4 at 0.0375 0.6669 0.0981; neighbours 1 Si at 1.62 Å, 1 Hf at 1.94 Å, 1 Na at 2.81 Å
O ×4 at 0.7785 0.6875 0.2714; neighbours 1 S at 1.46 Å, 1 Al at 2.32 Å, 3 Na at 2.37–2.76 Å
O ×4 at 0.0853 0.1407 0.2187; neighbours 1 Si at 1.61 Å, 1 Al at 1.88 Å, 2 Na at 2.28–2.38 Å
O ×4 at 0.1540 0.4140 0.2377; neighbours 1 Si at 1.61 Å, 1 Al at 1.90 Å, 2 Na at 2.25–2.43 Å
O ×4 at 0.2391 0.3189 0.7540; neighbours 1 Si at 1.66 Å, 1 Hf at 2.11 Å, 3 Na at 2.34–2.43 Å
O ×4 at 0.9289 0.8503 0.7709; neighbours 1 Si at 1.62 Å, 1 Hf at 1.96 Å, 2 Na at 2.48–2.75 Å
O ×4 at 0.8399 0.5569 0.7621; neighbours 1 S at 1.48 Å, 1 Hf at 2.18 Å, 2 Na at 2.46–2.72 Å
Volume 245.9 Å³ per formula unit, formation energy -1275 kcal/mol

### CuCrTiS4
Space group Pmc2_1 (No. 26), 28 atoms in the conventional cell
Cell: a = 3.493 Å, b = 12.520 Å, c = 11.188 Å
Ti ×2 at 0.5000 0.8806 0.0537; neighbours 6 S at 2.31–2.46 Å
Ti ×2 at 0.5000 0.3574 0.0931; neighbours 6 S at 2.36–2.48 Å
Cr ×2 at 0.0000 0.6461 0.9467; neighbours 6 S at 2.36–2.42 Å
Cr ×2 at 0.0000 0.1679 0.9127; neighbours 6 S at 2.37–2.48 Å
Cu ×2 at 0.5000 0.4293 0.7453; neighbours 3 S at 2.25–2.30 Å
Cu ×2 at 0.0000 0.0794 0.2357; neighbours 3 S at 2.22–2.25 Å
S ×2 at 0.5000 0.0477 0.9663; neighbours 1 Ti at 2.31 Å, 2 Cr at 2.38 Å
S ×2 at 0.0000 0.4743 0.0388; neighbours 2 Ti at 2.36 Å, 1 Cr at 2.39 Å
S ×2 at 0.0000 0.8321 0.9108; neighbours 1 Cu at 2.25 Å, 1 Cr at 2.36 Å, 2 Ti at 2.44 Å
S ×2 at 0.5000 0.6859 0.0853; neighbours 1 Cu at 2.30 Å, 2 Cr at 2.39 Å, 1 Ti at 2.46 Å
S ×2 at 0.5000 0.2937 0.8833; neighbours 1 Cu at 2.29 Å, 2 Cr at 2.38 Å, 1 Ti at 2.48 Å
S ×2 at 0.0000 0.2230 0.1158; neighbours 1 Cu at 2.24 Å, 1 Cr at 2.37 Å, 2 Ti at 2.44 Å
S ×2 at 0.5000 0.6005 0.8062; neighbours 1 Cu at 2.25 Å, 2 Cr at 2.42 Å, 1 Ti at 2.44 Å
S ×2 at 0.0000 0.9042 0.2063; neighbours 1 Cu at 2.22 Å, 2 Ti at 2.46 Å, 1 Cr at 2.48 Å
Volume 122.3 Å³ per formula unit, formation energy -157 kcal/mol

### Ca7CuPt2O12
Space group C2 (No. 5), 44 atoms in the conventional cell
Cell: a = 9.116 Å, b = 9.274 Å, c = 6.472 Å, β = 91.17 °
Ca ×2 at 0.5000 0.6128 0.0000; neighbours 8 O at 2.44–2.62 Å
Ca ×4 at 0.6878 0.0703 0.6321; neighbours 8 O at 2.36–2.70 Å
Ca ×4 at 0.3190 0.9292 0.8668; neighbours 8 O at 2.34–2.70 Å
Ca ×2 at 0.5000 0.3990 0.5000; neighbours 8 O at 2.27–2.80 Å
Ca ×2 at 0.5000 0.2537 0.0000; neighbours 6 O at 2.29–2.32 Å
Cu ×2 at 0.5000 0.8050 0.5000; neighbours 4 O at 1.98–2.00 Å
Pt ×4 at 0.2457 0.2433 0.7493; neighbours 6 O at 2.01–2.04 Å
O ×4 at 0.7138 0.8082 0.4551; neighbours 1 Cu at 1.98 Å, 1 Pt at 2.01 Å, 4 Ca at 2.38–2.75 Å
O ×4 at 0.5644 0.1385 0.3044; neighbours 1 Pt at 2.02 Å, 5 Ca at 2.31–2.80 Å
O ×4 at 0.7375 0.1848 0.9515; neighbours 1 Pt at 2.01 Å, 5 Ca at 2.29–2.70 Å
O ×4 at 0.4440 0.8489 0.2066; neighbours 1 Cu at 2.00 Å, 1 Pt at 2.01 Å, 4 Ca at 2.34–2.62 Å
O ×4 at 0.1348 0.0615 0.6855; neighbours 1 Pt at 2.01 Å, 4 Ca at 2.27–2.64 Å
O ×4 at 0.1365 0.9241 0.1818; neighbours 1 Pt at 2.04 Å, 5 Ca at 2.32–2.66 Å
Volume 273.5 Å³ per formula unit, formation energy -1211 kcal/mol

### Li2CrV3O8
Space group Cm (No. 8), 28 atoms in the conventional cell
Cell: a = 11.872 Å, b = 3.945 Å, c = 6.363 Å, β = 107.02 °
Li ×2 at 0.9435 0.0000 0.6504; neighbours 5 O at 1.97–2.08 Å
Li ×2 at 0.5554 0.5000 0.3523; neighbours 5 O at 1.97–2.10 Å
V ×2 at 0.6108 0.0000 0.7225; neighbours 6 O at 1.65–2.24 Å
V ×2 at 0.8899 0.5000 0.2777; neighbours 6 O at 1.66–2.19 Å
V ×2 at 0.7131 0.0000 0.3132; neighbours 6 O at 1.92–2.09 Å
Cr ×2 at 0.7865 0.5000 0.6868; neighbours 6 O at 1.94–2.05 Å
O ×2 at 0.8840 0.0000 0.3233; neighbours 2 Li at 1.99 Å, 3 V at 2.00 Å
O ×2 at 0.7690 0.0000 0.6570; neighbours 2 Cr at 1.99 Å, 2 V at 2.04–2.09 Å, 1 Li at 2.08 Å
O ×2 at 0.6506 0.0000 0.9936; neighbours 2 V at 1.65–1.95 Å
O ×2 at 0.5595 0.0000 0.3544; neighbours 3 V at 1.92–2.24 Å, 2 Li at 1.97 Å
O ×2 at 0.9403 0.5000 0.6381; neighbours 2 V at 1.94–2.19 Å, 1 Cr at 1.94 Å, 2 Li at 1.97 Å
O ×2 at 0.8475 0.5000 0.0053; neighbours 1 V at 1.66 Å, 1 Cr at 1.94 Å
O ×2 at 0.7320 0.5000 0.3502; neighbours 3 V at 1.99–2.06 Å, 1 Cr at 2.05 Å, 1 Li at 2.10 Å
O ×2 at 0.6181 0.5000 0.6751; neighbours 2 Li at 1.97–2.03 Å, 1 Cr at 1.98 Å, 2 V at 2.00 Å
Volume 142.5 Å³ per formula unit, formation energy -791 kcal/mol

### Pm3Er
Space group I4/mmm (No. 139), 8 atoms in the conventional cell
Cell: a = 5.026 Å, c = 10.042 Å
Pm ×4 at 0.0000 0.5000 0.2500; neighbours 8 Pm at 3.55 Å, 4 Er at 3.55 Å
Pm ×2 at 0.5000 0.5000 0.0000; neighbours 8 Pm at 3.55 Å, 4 Er at 3.55 Å
Er ×2 at 0.5000 0.5000 0.5000; neighbours 12 Pm at 3.55 Å
Volume 126.8 Å³ per formula unit, formation energy 2 kcal/mol
Same arrangement of atoms: NaEu3, Sr3Ca, OsAu3, YbHo3

### Rb2TlBiBr6
Space group Fm-3m (No. 225), 40 atoms in the conventional cell
Cell: a = 11.698 Å
Rb ×8 at 0.2500 0.2500 0.7500; neighbours 12 Br at 4.14 Å
Tl ×4 at 0.0000 0.0000 0.5000; neighbours 6 Br at 3.03 Å
Bi ×4 at 0.5000 0.0000 0.5000; neighbours 6 Br at 2.82 Å
Br ×24 at 0.2409 0.0000 0.0000; neighbours 1 Bi at 2.82 Å, 1 Tl at 3.03 Å, 4 Rb at 4.14 Å
Volume 400.2 Å³ per formula unit, formation energy -279 kcal/mol
Same arrangement of atoms: Rb2YInF6, Cs2NaMoI6, Rb2BiAuBr6, K2InBiF6

### MgW2O4
Space group Cm (No. 8), 84 atoms in the conventional cell
Cell: a = 10.360 Å, b = 5.887 Å, c = 15.090 Å, β = 92.70 °
Mg ×2 at 0.3526 0.5000 0.9486; neighbours 4 O at 1.91–1.96 Å
Mg ×2 at 0.0013 0.5000 0.6041; neighbours 4 O at 1.91–1.93 Å
Mg ×2 at 0.0286 0.5000 0.9968; neighbours 6 O at 1.93–2.17 Å
Mg ×2 at 0.1377 0.0000 0.2969; neighbours 4 O at 1.96–1.99 Å
Mg ×2 at 0.3406 0.5000 0.7094; neighbours 4 O at 1.80–1.82 Å
Mg ×2 at 0.4866 0.0000 0.3556; neighbours 4 O at 1.85–1.87 Å
W ×4 at 0.0908 0.2724 0.8247; neighbours 6 O at 2.05–2.29 Å, 3 W at 2.68–2.75 Å
W ×2 at 0.3667 0.0000 0.8265; neighbours 6 O at 2.06–2.28 Å, 3 W at 2.68–2.79 Å
W ×4 at 0.2547 0.7240 0.4975; neighbours 6 O at 2.07–2.16 Å, 3 W at 2.62–2.66 Å
W ×2 at 0.1746 0.0000 0.6909; neighbours 6 O at 2.08–2.25 Å, 3 W at 2.75–2.79 Å
W ×2 at 0.4776 0.5000 0.4988; neighbours 6 O at 2.07–2.17 Å, 3 W at 2.61–2.66 Å
W ×4 at 0.3719 0.2318 0.1592; neighbours 6 O at 2.08–2.24 Å, 3 W at 2.60–2.81 Å
W ×2 at 0.3225 0.5000 0.3573; neighbours 6 O at 2.05–2.17 Å, 3 W at 2.61 Å
W ×2 at 0.1743 0.5000 0.1689; neighbours 6 O at 2.08–2.19 Å, 2 W at 2.60 Å
W ×2 at 0.1818 0.0000 0.0550; neighbours 4 O at 1.91–2.17 Å, 2 W at 2.81 Å
O ×2 at 0.1722 0.5000 0.9157; neighbours 2 Mg at 1.91–1.97 Å, 2 W at 2.07 Å
O ×2 at 0.0080 0.5000 0.7305; neighbours 1 Mg at 1.91 Å, 3 W at 2.11 Å
O ×4 at 0.4476 0.7633 0.9141; neighbours 2 Mg at 1.92–2.03 Å, 2 W at 2.05–2.07 Å
O ×4 at 0.2657 0.7384 0.7641; neighbours 1 Mg at 1.82 Å, 3 W at 2.06–2.09 Å
O ×2 at 0.3158 0.0000 0.5821; neighbours 1 Mg at 1.93 Å, 3 W at 2.14–2.25 Å
O ×2 at 0.1908 0.0000 0.9118; neighbours 4 W at 2.17–2.29 Å
O ×4 at 0.0944 0.7761 0.5809; neighbours 1 Mg at 1.93 Å, 3 W at 2.14–2.25 Å
O ×2 at 0.1552 0.0000 0.4288; neighbours 1 Mg at 1.99 Å, 3 W at 2.16 Å
O ×2 at 0.0045 0.0000 0.7586; neighbours 1 Mg at 1.82 Å, 3 W at 2.07 Å
O ×4 at 0.4141 0.2294 0.4204; neighbours 1 Mg at 1.85 Å, 3 W at 2.06–2.08 Å
O ×2 at 0.4552 0.5000 0.2501; neighbours 1 Mg at 1.99 Å, 3 W at 2.17–2.24 Å
O ×2 at 0.3347 0.5000 0.5901; neighbours 1 Mg at 1.80 Å, 3 W at 2.07 Å
O ×2 at 0.3157 0.5000 0.0751; neighbours 1 Mg at 1.96 Å, 3 W at 2.08 Å
O ×4 at 0.2415 0.2616 0.2635; neighbours 1 Mg at 1.96 Å, 3 W at 2.10–2.14 Å
O ×2 at 0.1480 0.5000 0.4161; neighbours 1 Mg at 1.87 Å, 3 W at 2.05–2.08 Å
O ×4 at 0.0581 0.2420 0.0980; neighbours 3 W at 2.04–2.19 Å, 1 Mg at 2.17 Å
O ×2 at 0.4910 0.0000 0.2323; neighbours 1 Mg at 1.86 Å, 3 W at 2.11–2.17 Å
O ×2 at 0.3664 0.0000 0.0547; neighbours 3 W at 1.91–2.08 Å, 1 Mg at 1.93 Å
Volume 76.6 Å³ per formula unit, formation energy -313 kcal/mol

### NdPdP
Space group P6_3/mmc (No. 194), 6 atoms in the conventional cell
Cell: a = 4.198 Å, c = 7.665 Å
Nd ×2 at 0.0000 0.0000 0.5000; neighbours 6 Pd at 3.09 Å, 6 P at 3.09 Å, 8 Nd at 3.83–4.20 Å
P ×2 at 0.6667 0.3333 0.2500; neighbours 3 Pd at 2.42 Å, 6 Nd at 3.09 Å
Pd ×2 at 0.3333 0.6667 0.2500; neighbours 3 P at 2.42 Å, 6 Nd at 3.09 Å
Volume 58.5 Å³ per formula unit, formation energy -96 kcal/mol
Same arrangement of atoms: CeCuSn, EuAgSb, EuAuAs, CaCuAs

* * *

# Relaxed crystal structure (±0.03 eV per atom)

Li6MnV3P6O24
Space group P2_1 (No. 4), 80 atoms in the conventional cell
Cell: a = 8.519 Å, b = 8.482 Å, c = 12.084 Å, β = 91.44 °
Li ×2; neighbours 4 O at 1.93–2.07 Å
Li ×2; neighbours 4 O at 1.95–2.07 Å
Li ×2; neighbours 4 O at 1.93–1.98 Å
Li ×2; neighbours 4 O at 1.92–2.10 Å
Li ×2; neighbours 4 O at 1.96–2.11 Å
Li ×2; neighbours 4 O at 1.97–2.01 Å
Mn ×2; neighbours 6 O at 1.86–2.37 Å
V ×2; neighbours 6 O at 1.89–2.13 Å
V ×2; neighbours 6 O at 1.90–2.04 Å
V ×2; neighbours 6 O at 1.89–2.08 Å
P ×2; neighbours 4 O at 1.52–1.54 Å
P ×2; neighbours 4 O at 1.51–1.55 Å
P ×2; neighbours 4 O at 1.49–1.55 Å
P ×2; neighbours 4 O at 1.52–1.54 Å
P ×2; neighbours 4 O at 1.50–1.55 Å
P ×2; neighbours 4 O at 1.52–1.55 Å
O ×2; neighbours 1 P at 1.52 Å, 1 Li at 1.92 Å, 1 V at 2.01 Å
O ×2; neighbours 1 P at 1.53 Å, 1 Li at 1.95 Å, 1 V at 2.03 Å
O ×2; neighbours 1 P at 1.53 Å, 1 Li at 1.95 Å, 1 V at 2.03 Å
O ×2; neighbours 1 P at 1.54 Å, 1 V at 2.00 Å, 1 Li at 2.01 Å
O ×2; neighbours 1 P at 1.52 Å, 1 V at 1.89 Å
O ×2; neighbours 1 P at 1.51 Å, 1 V at 1.90 Å
O ×2; neighbours 1 P at 1.54 Å, 1 Li at 1.93 Å, 1 V at 2.00 Å
O ×2; neighbours 1 P at 1.55 Å, 2 Li at 1.95–2.10 Å, 1 V at 2.04 Å
O ×2; neighbours 1 P at 1.55 Å, 2 Li at 1.98–2.11 Å, 1 V at 2.04 Å
O ×2; neighbours 1 P at 1.54 Å, 1 Li at 1.93 Å, 1 V at 1.96 Å
O ×2; neighbours 1 P at 1.49 Å, 1 V at 1.97 Å
O ×2; neighbours 1 P at 1.55 Å, 2 Li at 1.96–2.07 Å, 1 V at 2.13 Å
O ×2; neighbours 1 P at 1.52 Å, 1 Li at 1.94 Å, 1 V at 2.01 Å
O ×2; neighbours 1 P at 1.54 Å, 1 Mn at 1.95 Å, 1 Li at 1.98 Å
O ×2; neighbours 1 P at 1.53 Å, 1 Li at 1.99 Å, 1 V at 2.03 Å
O ×2; neighbours 1 P at 1.55 Å, 1 Mn at 1.99 Å, 1 Li at 2.00 Å
O ×2; neighbours 1 P at 1.52 Å, 1 Mn at 1.86 Å
O ×2; neighbours 1 P at 1.52 Å, 1 V at 1.89 Å
O ×2; neighbours 1 P at 1.55 Å, 1 V at 2.00 Å, 2 Li at 2.01–2.04 Å
O ×2; neighbours 1 P at 1.55 Å, 1 Li at 1.93 Å, 1 Mn at 1.94 Å
O ×2; neighbours 1 P at 1.54 Å, 2 Li at 1.99–2.07 Å, 1 V at 2.08 Å
O ×2; neighbours 1 P at 1.54 Å, 1 V at 1.96 Å, 1 Li at 1.97 Å
O ×2; neighbours 1 P at 1.50 Å, 1 Mn at 2.03 Å
O ×2; neighbours 1 P at 1.53 Å, 2 Li at 1.96–1.98 Å, 1 Mn at 2.37 Å
Volume 436.4 Å³ per formula unit, formation energy -104.15 eV per formula unit